Crystal structures (computed, ±0.7 kcal/mol per atom)

### Dy5Bi11O24
Space group P1 (No. 1), 80 atoms in the conventional cell
Cell: a = 9.524 Å, b = 9.619 Å, c = 15.422 Å, α = 90.61 °, β = 90.20 °, γ = 110.51 °
Dy: neighbours 6 O at 2.14–2.45 Å
Bi: neighbours 4 to 6 O at 2.08–2.90 Å
O: neighbours 1 to 3 Bi at 2.08–2.90 Å, 1 to 3 Dy at 2.14–2.45 Å
Volume 661.6 Å³ per formula unit, formation energy -1809 kcal/mol

### La8Sb2S15
Space group I4_1cd (No. 110), 200 atoms in the conventional cell
Cell: a = 15.870 Å, c = 19.822 Å
La ×16 at 0.9816 0.3500 0.0692
La ×16 at 0.9802 0.1549 0.1893
La ×16 at 0.7065 0.3611 0.0714
La ×16 at 0.8575 0.1494 0.0025
Sb ×16 at 0.7154 0.1015 0.1540
S ×8 at 0.5000 0.5000 0.7505
S ×16 at 0.8516 0.0382 0.1258
S ×16 at 0.5267 0.3268 0.0525
S ×16 at 0.8415 0.2539 0.1283
S ×16 at 0.4633 0.6519 0.3774
S ×16 at 0.5236 0.1708 0.2085
S ×16 at 0.8434 0.3336 0.9683
S ×16 at 0.6735 0.1611 0.0421
Volume 624.1 Å³ per formula unit, formation energy -1190 kcal/mol
Same arrangement of atoms: Pr8Sb2S15

### Fe2C4Cl2O9
Space group P1 (No. 1), 34 atoms in the conventional cell
Cell: a = 3.312 Å, b = 9.087 Å, c = 13.812 Å, α = 90.87 °, β = 92.89 °, γ = 92.45 °
Fe ×1 at 0.0981 0.8866 0.0590
Fe ×1 at 0.5451 0.0317 0.8697
Fe ×1 at 0.2148 0.5496 0.6231
Fe ×1 at 0.6814 0.3962 0.4340
C ×1 at 0.5186 0.7173 0.2085
C ×1 at 0.0746 0.2894 0.8514
C ×1 at 0.7418 0.8007 0.6565
C ×1 at 0.0438 0.2171 0.2875
C ×1 at 0.7489 0.7110 0.3091
C ×1 at 0.3120 0.2801 0.7586
C ×1 at 0.0137 0.7987 0.7498
C ×1 at 0.2286 0.2066 0.1868
Cl ×1 at 0.0334 0.6791 0.9807
Cl ×1 at 0.5917 0.3556 0.0552
Cl ×1 at 0.1610 0.8637 0.4431
Cl ×1 at 0.6701 0.2006 0.5215
O ×1 at 0.9506 0.8384 0.3291
O ×1 at 0.5011 0.1658 0.7482
O ×1 at 0.2274 0.6913 0.7582
O ×1 at 0.4262 0.3326 0.1688
O ×1 at 0.2606 0.6207 0.1933
O ×1 at 0.8971 0.3959 0.8749
O ×1 at 0.5611 0.9040 0.6281
O ×1 at 0.7909 0.1224 0.3038
O ×1 at 0.7126 0.6090 0.3630
O ×1 at 0.3093 0.3864 0.7019
O ×1 at 0.0157 0.9103 0.8073
O ×1 at 0.1658 0.1029 0.1320
O ×1 at 0.5886 0.8319 0.1556
O ×1 at 0.0727 0.1628 0.8973
O ×1 at 0.7266 0.6683 0.6114
O ×1 at 0.1396 0.3343 0.3410
O ×1 at 0.5840 0.9599 0.9903
O ×1 at 0.1973 0.4794 0.5011
Volume 207.4 Å³ per formula unit, formation energy -409 kcal/mol

### Li3Ni5O10
Space group P1 (No. 1), 36 atoms in the conventional cell
Cell: a = 6.406 Å, b = 7.441 Å, c = 7.530 Å, α = 66.55 °, β = 87.73 °, γ = 88.55 °
Li ×1 at 0.6938 0.8056 0.3100
Li ×1 at 0.3970 0.6098 0.5999
Li ×1 at 0.1035 0.3926 0.8945
Li ×1 at 0.9055 0.6197 0.0952
Li ×1 at 0.3101 0.1664 0.6900
Li ×1 at 0.7941 0.2003 0.2118
Ni ×1 at 0.6009 0.8969 0.9041
Ni ×1 at 0.1014 0.9005 0.4000
Ni ×1 at 0.8018 0.7005 0.7012
Ni ×1 at 0.5017 0.5009 0.0007
Ni ×1 at 0.2970 0.7002 0.1996
Ni ×1 at 0.9951 0.5000 0.4985
Ni ×1 at 0.7000 0.2979 0.8021
Ni ×1 at 0.2026 0.3043 0.2980
Ni ×1 at 0.8989 0.1005 0.5995
Ni ×1 at 0.3974 0.1012 0.0991
O ×1 at 0.3276 0.9544 0.9602
O ×1 at 0.8734 0.8415 0.8433
O ×1 at 0.8303 0.9548 0.4574
O ×1 at 0.5236 0.7355 0.7779
O ×1 at 0.3723 0.8405 0.3394
O ×1 at 0.0783 0.6374 0.6411
O ×1 at 0.0133 0.7320 0.2794
O ×1 at 0.7748 0.4416 0.9470
O ×1 at 0.7223 0.5603 0.5583
O ×1 at 0.5827 0.6621 0.1256
O ×1 at 0.4234 0.3614 0.8565
O ×1 at 0.2695 0.4438 0.4474
O ×1 at 0.2244 0.5393 0.0732
O ×1 at 0.9776 0.2656 0.7214
O ×1 at 0.9291 0.3613 0.3470
O ×1 at 0.6223 0.1320 0.6841
O ×1 at 0.4798 0.2646 0.2224
O ×1 at 0.1753 0.0734 0.5176
O ×1 at 0.1228 0.1647 0.1561
O ×1 at 0.6708 0.0402 0.0478
Volume 164.5 Å³ per formula unit, formation energy -548 kcal/mol